# Relaxed crystal structures (calculated, machine-learned potential, ±5 kJ/mol per atom)

### Rb2CrCl4
Space group C2/m (No. 12), 14 atoms in the conventional cell
Cell: a = 8.137 Å, b = 7.526 Å, c = 6.958 Å, β = 93.19 °
Rb ×4 at 0.2352 0.5000 0.4928; neighbours 8 Cl at 3.26–3.39 Å
Cr ×2 at 0.0000 0.0000 0.0000; neighbours 4 Cl at 2.37 Å
Cl ×8 at 0.0113 0.7766 0.7609; neighbours 1 Cr at 2.37 Å, 4 Rb at 3.26–3.39 Å
Volume 212.7 Å³ per formula unit, formation energy -1240 kJ/mol

### Cu2H10GeP2O14
Space group P2_1/c (No. 14), 58 atoms in the conventional cell
Cell: a = 5.075 Å, b = 8.383 Å, c = 13.227 Å, β = 111.09 °
Cu ×4 at 0.4703 0.4503 0.7330; neighbours 5 O at 1.94–2.34 Å
Ge ×2 at 0.5000 0.5000 0.0000; neighbours 6 O at 1.84–1.90 Å
P ×4 at 0.9006 0.6748 0.9024; neighbours 4 O at 1.52–1.55 Å
H ×4 at 0.7639 0.2620 0.3860; neighbours 1 O at 0.97 Å
H ×4 at 0.1471 0.4589 0.8316; neighbours 1 O at 0.98 Å
H ×4 at 0.5064 0.6258 0.4437; neighbours 1 O at 0.97 Å
H ×4 at 0.2015 0.9207 0.8722; neighbours 1 O at 0.99 Å
H ×4 at 0.9518 0.2008 0.8200; neighbours 1 O at 0.97 Å
O ×4 at 0.1193 0.3425 0.6444; neighbours 1 P at 1.52 Å, 1 Cu at 1.97 Å
O ×4 at 0.7942 0.3500 0.0165; neighbours 1 P at 1.55 Å, 1 Ge at 1.90 Å
O ×4 at 0.1677 0.0460 0.6841; neighbours 1 P at 1.52 Å, 1 Cu at 1.94 Å
O ×4 at 0.2990 0.3317 0.0329; neighbours 1 P at 1.54 Å, 1 Ge at 1.88 Å
O ×4 at 0.7586 0.1964 0.8165; neighbours 2 H at 0.97 Å, 1 Cu at 2.34 Å
O ×4 at 0.5998 0.4520 0.6100; neighbours 2 H at 0.97 Å, 1 Cu at 1.96 Å
O ×4 at 0.6499 0.9362 0.6427; neighbours 1 H at 0.98 Å, 1 Ge at 1.84 Å, 1 Cu at 1.95 Å
Volume 262.5 Å³ per formula unit, formation energy -4308 kJ/mol

### Lu3TlC
Space group Pm-3m (No. 221), 5 atoms in the conventional cell
Cell: a = 4.744 Å
Lu ×3 at 0.0000 0.5000 0.0000; neighbours 2 C at 2.37 Å, 4 Tl at 3.35 Å, 8 Lu at 3.35 Å
Tl ×1 at 0.5000 0.5000 0.5000; neighbours 12 Lu at 3.35 Å
C ×1 at 0.0000 0.0000 0.0000; neighbours 6 Lu at 2.37 Å
Volume 106.7 Å³ per formula unit, formation energy -332 kJ/mol

### K7Pt2Mo12H29O59
Space group P1 (No. 1), 109 atoms in the conventional cell
Cell: a = 9.997 Å, b = 12.127 Å, c = 12.373 Å, α = 66.70 °, β = 68.69 °, γ = 84.02 °
K: neighbours 8 to 9 O at 2.56–3.50 Å
Mo: neighbours 6 O at 1.69–2.38 Å
H: neighbours 1 O at 0.96–1.02 Å
Pt: neighbours 6 O at 1.97–2.04 Å
O: neighbours 0 to 2 H at 0.96–1.02 Å, 0 to 2 K at 2.56–3.50 Å, 0 to 2 Mo at 1.69–2.38 Å, 0 to 1 Pt at 1.97–2.04 Å
Volume 1282.2 Å³ per formula unit, formation energy -16649 kJ/mol

### Mo3S4
Space group P2_1/m (No. 11), 14 atoms in the conventional cell
Cell: a = 9.064 Å, b = 3.195 Å, c = 9.787 Å, β = 112.74 °
Mo ×2 at 0.6317 0.2500 0.0653; neighbours 5 S at 2.33–3.05 Å, 2 Mo at 2.74 Å
Mo ×2 at 0.5658 0.2500 0.6150; neighbours 5 S at 2.34–2.55 Å, 2 Mo at 2.64 Å
Mo ×2 at 0.9064 0.7500 0.0553; neighbours 5 S at 2.36–2.43 Å, 2 Mo at 2.83 Å
S ×2 at 0.4577 0.2500 0.8104; neighbours 4 Mo at 2.33–2.46 Å
S ×2 at 0.7101 0.7500 0.5418; neighbours 3 Mo at 2.34–2.38 Å
S ×2 at 0.0978 0.7500 0.7586; neighbours 3 Mo at 2.39–2.43 Å
S ×2 at 0.1887 0.7500 0.1416; neighbours 5 Mo at 2.36–3.05 Å
Volume 130.7 Å³ per formula unit, formation energy -448 kJ/mol

### KSn2Br5
Space group I4/mcm (No. 140), 32 atoms in the conventional cell
Cell: a = 8.253 Å, c = 14.233 Å
K ×4 at 0.0000 0.0000 0.2500; neighbours 10 Br at 3.48–3.56 Å
Sn ×8 at 0.1754 0.6754 0.0000; neighbours 8 Br at 2.74–3.41 Å
Br ×16 at 0.6615 0.1615 0.1387; neighbours 3 Sn at 2.74–3.41 Å, 2 K at 3.48 Å
Br ×4 at 0.0000 0.0000 0.0000; neighbours 4 Sn at 3.04 Å, 2 K at 3.56 Å
Volume 242.3 Å³ per formula unit, formation energy -885 kJ/mol


# Relaxed crystal structures (±1.2 kcal/mol per atom)

### BeWRu2
Space group Fm-3m (No. 225), 16 atoms in the conventional cell
Cell: a = 5.928 Å
Be ×4 at 0.0000 0.0000 0.0000; neighbours 8 Ru at 2.57 Å, 6 W at 2.96 Å
Ru ×8 at 0.2500 0.2500 0.7500; neighbours 4 Be at 2.57 Å, 4 W at 2.57 Å, 6 Ru at 2.96 Å
W ×4 at 0.0000 0.5000 0.0000; neighbours 8 Ru at 2.57 Å, 6 Be at 2.96 Å
Volume 52.1 Å³ per formula unit, formation energy -17 kcal/mol

---

### Zr4Cr
Space group P-1 (No. 2), 10 atoms in the conventional cell
Cell: a = 5.773 Å, b = 5.788 Å, c = 7.416 Å, α = 67.14 °, β = 80.71 °, γ = 66.56 °
Zr ×2 at 0.3674 0.7229 0.3067; neighbours 4 Cr at 2.82–3.87 Å, 10 Zr at 3.02–3.46 Å
Zr ×2 at 0.8698 0.2323 0.3046; neighbours 4 Cr at 2.81–3.88 Å, 10 Zr at 3.05–3.40 Å
Zr ×2 at 0.8878 0.7987 0.1388; neighbours 2 Cr at 2.77–3.69 Å, 12 Zr at 2.99–4.36 Å
Zr ×2 at 0.6144 0.7036 0.8801; neighbours 2 Cr at 2.63–3.22 Å, 12 Zr at 2.99–4.24 Å
Cr ×2 at 0.6848 0.8146 0.5008; neighbours 1 Cr at 2.35 Å, 12 Zr at 2.63–3.88 Å
Volume 104.7 Å³ per formula unit, formation energy 18 kcal/mol

---

### Li9Co5Mn2O16
Space group P2/m (No. 10), 32 atoms in the conventional cell
Cell: a = 9.399 Å, b = 2.816 Å, c = 9.970 Å, β = 100.89 °
Li ×2 at 0.2345 0.0000 0.8723; neighbours 6 O at 1.92–2.19 Å
Li ×2 at 0.0040 0.5000 0.2830; neighbours 6 O at 1.89–2.45 Å
Li ×2 at 0.7661 0.0000 0.6141; neighbours 6 O at 1.85–2.27 Å
Li ×1 at 0.5000 0.5000 0.0000; neighbours 6 O at 2.01–2.10 Å
Li ×1 at 0.5000 0.5000 0.5000; neighbours 6 O at 2.07–2.09 Å
Li ×1 at 0.0000 0.0000 0.5000; neighbours 6 O at 2.04 Å
Mn ×2 at 0.4992 0.0000 0.7512; neighbours 6 O at 1.86–1.93 Å, 2 Mn at 2.82 Å
Co ×2 at 0.2473 0.5000 0.1260; neighbours 6 O at 1.88–1.95 Å
Co ×2 at 0.2457 0.5000 0.6241; neighbours 6 O at 1.83–2.05 Å
Co ×1 at 0.0000 0.0000 0.0000; neighbours 6 O at 1.91 Å
O ×2 at 0.3869 0.5000 0.8077; neighbours 2 Mn at 1.91 Å, 3 Li at 2.01–2.19 Å, 1 Co at 2.05 Å
O ×2 at 0.1305 0.0000 0.1730; neighbours 3 Co at 1.90–1.92 Å, 3 Li at 2.16–2.26 Å
O ×2 at 0.8618 0.5000 0.5499; neighbours 1 Co at 1.83 Å, 5 Li at 1.85–2.04 Å
O ×2 at 0.6307 0.0000 0.9245; neighbours 1 Mn at 1.93 Å, 2 Co at 1.94 Å, 3 Li at 2.10–2.18 Å
O ×2 at 0.1399 0.0000 0.6841; neighbours 2 Co at 1.88 Å, 4 Li at 1.92–2.05 Å
O ×2 at 0.8793 0.5000 0.0444; neighbours 3 Co at 1.88–1.91 Å, 3 Li at 2.04–2.45 Å
O ×2 at 0.6222 0.0000 0.4200; neighbours 1 Mn at 1.86 Å, 2 Co at 1.98 Å, 3 Li at 2.07–2.14 Å
O ×2 at 0.3840 0.5000 0.2999; neighbours 2 Mn at 1.91 Å, 1 Co at 1.95 Å, 3 Li at 2.09–2.27 Å
Volume 259.2 Å³ per formula unit, formation energy -1368 kcal/mol